# Crystal structure (calculated, from a machine-learned potential, ±0.03 eV/atom)

### Li3BiB2O6
Space group P2_1/c (No. 14), 48 atoms in the conventional cell
Cell: a = 6.152 Å, b = 8.440 Å, c = 11.505 Å, β = 119.92 °
Li ×4 at 0.0675 0.7301 0.6342
Li ×4 at 0.4674 0.7244 0.0249
Li ×4 at 0.0585 0.5948 0.8373
Bi ×4 at 0.5860 0.5969 0.3233
B ×4 at 0.1530 0.9198 0.8866
B ×4 at 0.7354 0.9197 0.4251
O ×4 at 0.2217 0.8088 0.8219
O ×4 at 0.0540 0.5121 0.6801
O ×4 at 0.3079 0.9214 0.0251
O ×4 at 0.7489 0.7831 0.4971
O ×4 at 0.6999 0.8935 0.2969
O ×4 at 0.7385 0.0680 0.4699
Volume 129.5 Å³ per formula unit, formation energy −2.249 eV/atom